Relaxed crystal structures (calculated, machine-learned potential, ±6 kJ/mol per atom)

Ti5MnSb2
Space group I4/mcm (No. 140), 32 atoms in the conventional cell
Cell: a = 10.387 Å, c = 5.175 Å
Ti ×16; neighbours 2 Mn at 2.61 Å, 4 Sb at 2.79–3.07 Å, 9 Ti at 2.99–3.40 Å
Ti ×4; neighbours 10 Ti at 2.59–3.40 Å, 4 Sb at 2.73 Å
Mn ×4; neighbours 2 Mn at 2.59 Å, 8 Ti at 2.61 Å
Sb ×8; neighbours 10 Ti at 2.73–3.07 Å
Volume 139.6 Å³ per formula unit, formation energy -362 kJ/mol
Same arrangement of atoms: Ti5CuSb2, Zr5CdSb2, Ti5SiSb2, Ti5CoSb2

U3MnSb5
Space group P6_3/mcm (No. 193), 18 atoms in the conventional cell
Cell: a = 9.159 Å, c = 6.075 Å
U ×6; neighbours 9 Sb at 3.11–3.24 Å, 6 U at 3.72–4.64 Å, 2 Mn at 3.82 Å
Mn ×2; neighbours 6 Sb at 2.85 Å, 2 Mn at 3.04 Å, 6 U at 3.82 Å
Sb ×4; neighbours 2 Sb at 3.04 Å, 6 U at 3.23 Å
Sb ×6; neighbours 2 Mn at 2.85 Å, 5 U at 3.11–3.24 Å
Volume 220.7 Å³ per formula unit, formation energy -512 kJ/mol
Same arrangement of atoms: U3NbSb5, Pr3ZrSb5, Nd3TiSb5, Nd3MnBi5

YbMn2Sb2
Space group P-3m1 (No. 164), 5 atoms in the conventional cell
Cell: a = 4.524 Å, c = 7.403 Å
Yb ×1; neighbours 6 Sb at 3.20 Å, 6 Mn at 3.82 Å, 6 Yb at 4.52 Å
Mn ×2; neighbours 4 Sb at 2.77 Å, 3 Mn at 3.19 Å, 3 Yb at 3.82 Å
Sb ×2; neighbours 4 Mn at 2.77 Å, 3 Yb at 3.20 Å
Volume 131.2 Å³ per formula unit, formation energy -278 kJ/mol
Same arrangement of atoms: SrMg2As2, YbMn2As2, CaCd2As2, EuMn2As2

ScMn2
Space group P6_3/mmc (No. 194), 12 atoms in the conventional cell
Cell: a = 5.001 Å, c = 8.216 Å
Sc ×4; neighbours 12 Mn at 2.93 Å, 4 Sc at 3.07 Å
Mn ×2; neighbours 6 Mn at 2.53 Å, 6 Sc at 2.93 Å
Mn ×6; neighbours 6 Mn at 2.43–2.57 Å, 6 Sc at 2.93 Å
Volume 44.5 Å³ per formula unit, formation energy -46 kJ/mol
Same arrangement of atoms: Mg2La, TbOs2, ErOs2, UOs2

Sc2Mn3Si
Space group P6_3/mmc (No. 194), 12 atoms in the conventional cell
Cell: a = 4.973 Å, c = 8.150 Å
Sc ×4; neighbours 9 Mn at 2.91 Å, 3 Si at 2.92 Å, 4 Sc at 3.03–3.05 Å
Mn ×6; neighbours 4 Mn at 2.40–2.58 Å, 2 Si at 2.52 Å, 6 Sc at 2.91 Å
Si ×2; neighbours 6 Mn at 2.52 Å, 6 Sc at 2.92 Å
Volume 87.3 Å³ per formula unit, formation energy -225 kJ/mol
Same arrangement of atoms: Zr2Fe3Si, Ta2Co3Ga, Ti2Cr3Si, Zr2Fe3Al

ScMnSi2
Space group Pbam (No. 55), 48 atoms in the conventional cell
Cell: a = 9.025 Å, b = 9.757 Å, c = 7.877 Å
Sc ×8; neighbours 8 Si at 2.73–2.88 Å, 4 Mn at 2.97–3.01 Å, 5 Sc at 3.23–3.99 Å
Sc ×4; neighbours 7 Si at 2.71–2.83 Å, 6 Mn at 3.02–3.08 Å, 4 Sc at 3.27–3.31 Å
Mn ×8; neighbours 6 Si at 2.33–2.49 Å, 1 Mn at 2.59 Å, 5 Sc at 2.97–3.08 Å
Mn ×4; neighbours 6 Si at 2.47–2.50 Å, 2 Mn at 2.59 Å, 4 Sc at 3.00–3.02 Å
Si ×8; neighbours 1 Si at 2.37 Å, 3 Mn at 2.47–2.49 Å, 3 Sc at 2.75–2.78 Å
Si ×4; neighbours 2 Mn at 2.33 Å, 2 Si at 2.56–2.66 Å, 4 Sc at 2.86–2.88 Å
Si ×4; neighbours 2 Mn at 2.34 Å, 1 Si at 2.45 Å, 6 Sc at 2.71–2.82 Å
Si ×4; neighbours 4 Mn at 2.45–2.50 Å, 1 Si at 2.66 Å, 2 Sc at 2.83 Å
Si ×4; neighbours 4 Mn at 2.45–2.49 Å, 5 Sc at 2.73–2.83 Å
Volume 57.8 Å³ per formula unit, formation energy -241 kJ/mol

* * *

Relaxed crystal structures (±5 kJ/mol per atom)

### Sc4MnSi7
Space group Pmm2 (No. 25), 12 atoms in the conventional cell
Cell: a = 3.659 Å, b = 3.836 Å, c = 13.983 Å
Sc ×1 at 0.0000 0.0000 0.1123; neighbours 10 Si at 2.76–3.01 Å, 6 Sc at 3.48–3.84 Å
Sc ×1 at 0.0000 0.5000 0.5966; neighbours 8 Si at 2.76–2.84 Å, 6 Sc at 3.15–3.84 Å, 2 Mn at 3.31 Å
Sc ×1 at 0.5000 0.5000 0.4136; neighbours 6 Si at 2.63–2.80 Å, 4 Mn at 2.65 Å, 6 Sc at 3.15–3.84 Å
Sc ×1 at 0.5000 0.0000 0.9002; neighbours 10 Si at 2.73–2.90 Å, 6 Sc at 3.48–3.84 Å
Mn ×1 at 0.0000 0.0000 0.4033; neighbours 6 Si at 2.64–2.71 Å, 6 Sc at 2.65–3.31 Å, 2 Mn at 3.66 Å
Si ×1 at 0.0000 0.5000 0.2665; neighbours 4 Si at 2.65 Å, 2 Mn at 2.71 Å, 4 Sc at 2.75–2.89 Å
Si ×1 at 0.0000 0.0000 0.7434; neighbours 4 Si at 2.65 Å, 4 Sc at 2.81–2.86 Å
Si ×1 at 0.5000 0.0000 0.2676; neighbours 2 Mn at 2.64 Å, 4 Si at 2.65 Å, 4 Sc at 2.80–2.84 Å
Si ×1 at 0.5000 0.5000 0.7517; neighbours 4 Si at 2.65 Å, 4 Sc at 2.83 Å
Si ×1 at 0.0000 0.5000 0.9463; neighbours 2 Si at 2.39 Å, 6 Sc at 2.73–3.01 Å
Si ×1 at 0.5000 0.5000 0.0560; neighbours 2 Si at 2.39 Å, 6 Sc at 2.76–2.90 Å
Si ×1 at 0.5000 0.0000 0.5426; neighbours 6 Sc at 2.63–2.76 Å, 2 Mn at 2.67 Å
Volume 196.2 Å³ per formula unit, formation energy -485 kJ/mol

### Sc2MnSi
Space group Fm-3m (No. 225), 16 atoms in the conventional cell
Cell: a = 6.570 Å
Sc ×8 at 0.2500 0.2500 0.7500; neighbours 4 Si at 2.84 Å, 4 Mn at 2.84 Å, 6 Sc at 3.28 Å
Mn ×4 at 0.5000 0.0000 0.0000; neighbours 8 Sc at 2.84 Å
Si ×4 at 0.5000 0.0000 0.5000; neighbours 8 Sc at 2.84 Å
Volume 70.9 Å³ per formula unit, formation energy -116 kJ/mol
Same arrangement of atoms: Sr2ZnSn, MgY2Tl, Ca2CdIn, BeIr2Si

### ScMn6Sn6
Space group P6/mmm (No. 191), 13 atoms in the conventional cell
Cell: a = 5.417 Å, c = 8.918 Å
Sc ×1 at 0.0000 0.0000 0.0000; neighbours 8 Sn at 2.95–3.13 Å, 12 Mn at 3.49 Å
Mn ×6 at 0.5000 0.0000 0.7531; neighbours 6 Sn at 2.70–2.81 Å, 4 Mn at 2.71 Å, 2 Sc at 3.49 Å
Sn ×2 at 0.0000 0.0000 0.6695; neighbours 6 Mn at 2.81 Å, 1 Sc at 2.95 Å, 7 Sn at 3.02–3.47 Å
Sn ×2 at 0.3333 0.6667 0.5000; neighbours 6 Mn at 2.75 Å, 9 Sn at 3.13–3.47 Å
Sn ×2 at 0.3333 0.6667 0.0000; neighbours 6 Mn at 2.70 Å, 3 Sc at 3.13 Å, 3 Sn at 3.13 Å
Volume 226.7 Å³ per formula unit, formation energy -266 kJ/mol
Same arrangement of atoms: HfMn6Sn6, ScFe6Sn6, ZrFe6Sn6, LuFe6Sn6

### Sc6MnTe2
Space group P-62m (No. 189), 9 atoms in the conventional cell
Cell: a = 7.646 Å, c = 3.874 Å
Sc ×3 at 0.2373 0.0000 0.0000; neighbours 2 Mn at 2.65 Å, 2 Te at 2.98 Å, 10 Sc at 3.14–3.87 Å
Sc ×3 at 0.6112 0.0000 0.5000; neighbours 1 Mn at 2.97 Å, 4 Te at 3.06 Å, 12 Sc at 3.24–4.10 Å
Mn ×1 at 0.0000 0.0000 0.5000; neighbours 9 Sc at 2.65–2.97 Å
Te ×2 at 0.3333 0.6667 0.0000; neighbours 9 Sc at 2.98–3.06 Å
Volume 196.1 Å³ per formula unit, formation energy -563 kJ/mol
Same arrangement of atoms: Zr6CuBi2, Sc6RhTe2, Er6CoTe2, Dy6CoTe2

### MnSe
Space group Fm-3m (No. 225), 8 atoms in the conventional cell
Cell: a = 5.441 Å
Mn ×4 at 0.0000 0.0000 0.5000; neighbours 6 Se at 2.72 Å
Se ×4 at 0.5000 0.0000 0.5000; neighbours 6 Mn at 2.72 Å
Volume 40.3 Å³ per formula unit, formation energy -185 kJ/mol
Same arrangement of atoms: InTe, NaI, ThN, CuI

### MnSe
Space group P4/nmm (No. 129), 4 atoms in the conventional cell, origin choice 2
Cell: a = 4.513 Å, c = 4.581 Å
Mn ×2 at 0.7500 0.2500 0.0000; neighbours 4 Se at 2.59 Å
Se ×2 at 0.2500 0.2500 0.7228; neighbours 4 Mn at 2.59 Å
Volume 46.6 Å³ per formula unit, formation energy -162 kJ/mol